# Reaction energies between solids at 0 K (calculated, from a machine-learned potential)

WO3 + 3 Tm2O3 = Tm6WO12   -1.53 ± 0.3 eV
3 CsBr + CdBr2 = Cs3CdBr5   -0.24 ± 0.07 eV
2 Sc2O3 + 3 TiO2 = Sc4Ti3O12   0.11 ± 0.3 eV
In2Se3 + Sb2Se3 = 2 InSbSe3   -0.01 ± 0.3 eV
2 MnSe + SnSe2 = Mn2SnSe4   -0.04 ± 0.2 eV
3 P2O5 + Tm2O3 = 2 TmP3O9   -7.05 ± 0.4 eV
2 P2O5 + Lu2O3 = Lu2P4O13   -5.57 ± 0.3 eV
PtF4 + CuF2 = CuPtF6   -0.55 ± 0.06 eV

ZrS2 + Gd2S3 = Gd2ZrS5
Formation energies (kcal/mol): ZrS2 -121; Gd2S3 -276; Gd2ZrS5 -405.
ΔE = 1×(-405) − 1×(-121) − 1×(-276) = -8 ± 4 kcal/mol

SnI2 + KI = KSnI3
Formation energies (kcal/mol): SnI2 -35.9; KI -78.6; KSnI3 -114.3.
ΔE = 1×(-114.3) − 1×(-35.9) − 1×(-78.6) ≈ 0 ± 0.8 kcal/mol

2 B2O3 + Lu2O3 = Lu2B4O9
Formation energies (kcal/mol): B2O3 -309.47; Lu2O3 -458.26; Lu2B4O9 -1107.76.
ΔE = 1×(-1107.76) − 2×(-309.47) − 1×(-458.26) ≈ -31 ± 6 kcal/mol

PCl5 + TeCl4 = PTeCl9
Formation energies (kcal/mol): PCl5 -105; TeCl4 -78; PTeCl9 -191.
ΔE = 1×(-191) − 1×(-105) − 1×(-78) = -8 ± 8 kcal/mol

5 Nd2Se3 + Cs2Se = 2 CsNd5Se8
Formation energies (kcal/mol): Nd2Se3 -254.3; Cs2Se -89.4; CsNd5Se8 -673.3.
ΔE = 2×(-673.3) − 5×(-254.3) − 1×(-89.4) ≈ 14 ± 19 kcal/mol

Re2O7 + EuO = EuRe2O8
Formation energies (kcal/mol): Re2O7 -308; EuO -142; EuRe2O8 -511.
ΔE = 1×(-511) − 1×(-308) − 1×(-142) = -61 ± 4 kcal/mol

B2O3 + 3 Tl2O = 2 Tl3BO3
Formation energies (kcal/mol): B2O3 -309.47; Tl2O -38.84; Tl3BO3 -225.66.
ΔE = 2×(-225.66) − 1×(-309.47) − 3×(-38.84) ≈ -25 ± 5 kcal/mol

2 BaCl2 + EuCl3 = Ba2EuCl7
Formation energies (kcal/mol): BaCl2 -207; EuCl3 -222; Ba2EuCl7 -639.
ΔE = 1×(-639) − 2×(-207) − 1×(-222) = -3 ± 1.7 kcal/mol

RbF + 3 TbF3 = RbTb3F10
Formation energies (kcal/mol): RbF -133; TbF3 -406; RbTb3F10 -1363.
ΔE = 1×(-1363) − 1×(-133) − 3×(-406) = -12 ± 2 kcal/mol

PbO2 + SeO2 = PbSeO4
Formation energies (kcal/mol): PbO2 -65; SeO2 -55; PbSeO4 -148.
ΔE = 1×(-148) − 1×(-65) − 1×(-55) = -28 ± 4 kcal/mol

2 PbF2 + CrF3 → Pb2CrF7   -8 ± 1.7 kcal/mol
3 ThO2 + CeO2 → CeTh3O8   3 ± 5 kcal/mol